# Crystal structures (computed, machine-learned potential, ±0.05 eV/atom)

LiP4Br12O4
Space group P1 (No. 1), 21 atoms in the conventional cell
Cell: a = 6.338 Å, b = 9.513 Å, c = 9.695 Å, α = 99.24 °, β = 93.35 °, γ = 94.10 °
Li ×1 at 0.0805 0.0566 0.4610
P ×1 at 0.6497 0.3048 0.3044
P ×1 at 0.3375 0.6721 0.7060
P ×1 at 0.0877 0.8021 0.2055
P ×1 at 0.9491 0.1980 0.7789
Br ×1 at 0.2789 0.4644 0.5771
Br ×1 at 0.2278 0.2607 0.9181
Br ×1 at 0.7804 0.3866 0.7821
Br ×1 at 0.2774 0.9373 0.0935
Br ×1 at 0.7596 0.5399 0.3895
Br ×1 at 0.0257 0.7463 0.7360
Br ×1 at 0.4712 0.8147 0.5758
Br ×1 at 0.2509 0.6110 0.1991
Br ×1 at 0.7968 0.7421 0.0775
Br ×1 at 0.9748 0.2173 0.2654
Br ×1 at 0.7537 0.0601 0.8850
Br ×1 at 0.4901 0.1278 0.4584
O ×1 at 0.4669 0.6702 0.8356
O ×1 at 0.0538 0.8728 0.3479
O ×1 at 0.5215 0.2922 0.1708
O ×1 at 0.9954 0.1293 0.6387
Volume 574.0 Å³ per formula unit, formation energy -0.920 eV/atom

---

SrMg6Ni
Space group Amm2 (No. 38), 16 atoms in the conventional cell
Cell: a = 4.857 Å, b = 5.978 Å, c = 13.561 Å
Sr ×2 at 0.5000 0.5000 0.2018
Mg ×4 at 0.5000 0.2448 0.4427
Mg ×4 at 0.0000 0.7630 0.0772
Mg ×2 at 0.0000 0.0000 0.2902
Mg ×2 at 0.0000 0.5000 0.3717
Ni ×2 at 0.5000 0.0000 0.0965
Volume 196.9 Å³ per formula unit, formation energy 0.091 eV/atom

---

KICl2
Space group P2_1/c (No. 14), 32 atoms in the conventional cell
Cell: a = 8.338 Å, b = 10.767 Å, c = 12.008 Å, β = 107.85 °
K ×4 at 0.0341 0.6964 0.4090
K ×4 at 0.5404 0.0636 0.3089
I ×4 at 0.2836 0.0965 0.9155
I ×4 at 0.8665 0.5183 0.1147
Cl ×4 at 0.3179 0.1960 0.7311
Cl ×4 at 0.1025 0.6787 0.1622
Cl ×4 at 0.6324 0.3554 0.0699
Cl ×4 at 0.7599 0.4893 0.4066
Volume 128.3 Å³ per formula unit, formation energy -1.256 eV/atom

---

Li2MnHPO5
Space group P-1 (No. 2), 20 atoms in the conventional cell
Cell: a = 5.324 Å, b = 5.516 Å, c = 7.578 Å, α = 108.14 °, β = 109.18 °, γ = 95.99 °
Li ×2 at 0.2441 0.6138 0.3225
Li ×2 at 0.5181 0.1576 0.8399
Mn ×1 at 0.0000 0.0000 0.5000
Mn ×1 at 0.0000 0.0000 0.0000
P ×2 at 0.6706 0.3709 0.2390
H ×2 at 0.6678 0.9180 0.6396
O ×2 at 0.9005 0.3623 0.1600
O ×2 at 0.3973 0.2253 0.0625
O ×2 at 0.2846 0.7673 0.6078
O ×2 at 0.6487 0.6553 0.3360
O ×2 at 0.8171 0.0695 0.7253
Volume 97.2 Å³ per formula unit, formation energy -2.324 eV/atom

---

Cs2KSbI6
Space group Fm-3m (No. 225), 40 atoms in the conventional cell
Cell: a = 12.419 Å
Cs ×8 at 0.2500 0.2500 0.7500
K ×4 at 0.5000 0.0000 0.0000
Sb ×4 at 0.5000 0.0000 0.5000
I ×24 at 0.7388 0.0000 0.5000
Volume 478.8 Å³ per formula unit, formation energy -1.150 eV/atom

---

CoOF
Space group P2/m (No. 10), 24 atoms in the conventional cell
Cell: a = 4.557 Å, b = 2.902 Å, c = 18.011 Å, β = 94.44 °
Co ×2 at 0.9108 0.0000 0.3772
Co ×2 at 0.0278 0.0000 0.8734
Co ×1 at 0.5000 0.5000 0.5000
Co ×2 at 0.5556 0.5000 0.7464
Co ×1 at 0.5000 0.5000 0.0000
O ×2 at 0.2451 0.5000 0.5753
O ×2 at 0.3131 0.0000 0.9503
O ×2 at 0.2583 0.0000 0.2038
O ×2 at 0.3802 0.0000 0.6962
F ×2 at 0.2345 0.5000 0.8236
F ×2 at 0.1804 0.5000 0.0776
F ×2 at 0.1044 0.5000 0.3288
F ×2 at 0.2566 0.0000 0.4481
Volume 29.7 Å³ per formula unit, formation energy -1.542 eV/atom